# CaBiMoO5 polymorphs (calculated, ±1.2 kcal/mol)

a) Pbca, 115.5 Å³ per formula unit, energy above the lowest 0.0 kcal/mol; a = 5.410 Å, b = 16.160 Å, c = 10.568 Å
   Ca (0.531, 0.061, 0.863): 7 O at 2.31–2.44 Å
   Bi (0.966, 0.270, 0.357): 5 O at 2.12–2.41 Å
   Mo (0.001, 0.912, 0.877): 5 O at 1.79–2.32 Å
   O (0.909, 0.807, 0.819): 1 Mo at 1.88 Å, 2 Bi at 2.33–2.41 Å
   O (0.243, 0.452, 0.527): 1 Mo at 1.79 Å, 2 Ca at 2.34–2.44 Å
   O (0.261, 0.344, 0.270): 2 Bi at 2.12–2.19 Å, 2 Ca at 2.34–2.43 Å
   O (0.739, 0.964, 0.722): 2 Mo at 1.86–2.32 Å, 2 Ca at 2.40–2.43 Å
   O (0.202, 0.632, 0.506): 1 Mo at 1.88 Å, 1 Ca at 2.31 Å, 1 Bi at 2.34 Å
b) P2_1/c, 136.7 Å³ per formula unit, energy above the lowest 11.3 kcal/mol; a = 5.691 Å, b = 12.068 Å, c = 8.558 Å, β = 111.6 °
   Ca (0.437, 0.915, 0.815): 6 O at 2.28–2.47 Å
   Bi (0.954, 0.103, 0.853): 6 O at 2.18–2.74 Å
   Mo (0.811, 0.644, 0.019): 4 O at 1.77–1.88 Å
   O (0.230, 0.075, 0.675): 1 Mo at 1.79 Å, 1 Ca at 2.35 Å, 1 Bi at 2.59 Å
   O (0.705, 0.926, 0.664): 1 Mo at 1.77 Å, 1 Ca at 2.34 Å, 1 Bi at 2.74 Å
   O (0.862, 0.193, 0.378): 1 Mo at 1.84 Å, 1 Ca at 2.29 Å, 1 Bi at 2.55 Å
   O (0.221, 0.527, 0.485): 2 Bi at 2.18 Å, 2 Ca at 2.33–2.47 Å
   O (0.283, 0.294, 0.507): 1 Mo at 1.88 Å, 1 Bi at 2.24 Å, 1 Ca at 2.28 Å

* * *

# Crystal structures (±0.05 eV/atom)

### Bi2MoO6
Space group P1 (No. 1), 36 atoms in the conventional cell
Cell: a = 5.446 Å, b = 5.448 Å, c = 16.156 Å, α = 90.17 °, β = 90.17 °, γ = 90.60 °
Bi ×1 at 0.9818 0.0002 0.6750
Bi ×1 at 0.5022 0.0472 0.8277
Bi ×1 at 0.9531 0.0272 0.3308
Bi ×1 at 0.4730 0.0316 0.1712
Bi ×1 at 0.9997 0.5467 0.1720
Bi ×1 at 0.9701 0.5267 0.8278
Bi ×1 at 0.4505 0.5332 0.6677
Bi ×1 at 0.4779 0.5026 0.3252
Mo ×1 at 0.4648 0.0107 0.5000
Mo ×1 at 0.0100 0.0280 0.9993
Mo ×1 at 0.4915 0.5263 0.0003
Mo ×1 at 0.9654 0.4920 0.5003
O ×1 at 0.9379 0.9550 0.8916
O ×1 at 0.5710 0.0400 0.3906
O ×1 at 0.7494 0.7562 0.2505
O ×1 at 0.5178 0.9428 0.6101
O ×1 at 0.7131 0.6884 0.4913
O ×1 at 0.2129 0.8136 0.4804
O ×1 at 0.0362 0.4498 0.3900
O ×1 at 0.4529 0.4380 0.1091
O ×1 at 0.0564 0.9367 0.1106
O ×1 at 0.7392 0.2600 0.2496
O ×1 at 0.2548 0.7474 0.2503
O ×1 at 0.2468 0.2614 0.7499
O ×1 at 0.3211 0.2986 0.5101
O ×1 at 0.3002 0.1732 0.9845
O ×1 at 0.2447 0.2524 0.2500
O ×1 at 0.0620 0.5635 0.6090
O ×1 at 0.8183 0.2061 0.5194
O ×1 at 0.7532 0.2487 0.7498
O ×1 at 0.7440 0.7535 0.7493
O ×1 at 0.2093 0.6743 0.9836
O ×1 at 0.8173 0.2790 0.0163
O ×1 at 0.5663 0.4486 0.8901
O ×1 at 0.2404 0.7639 0.7507
O ×1 at 0.6946 0.7765 0.0158
Volume 119.8 Å³ per formula unit, formation energy -1.626 eV/atom

### Na2Si2O5
Space group P2_1/c (No. 14), 36 atoms in the conventional cell
Cell: a = 8.083 Å, b = 4.820 Å, c = 12.228 Å, β = 104.01 °
Na ×4 at 0.3798 0.2535 0.9438
Na ×4 at 0.1370 0.7244 0.9725
Si ×4 at 0.0272 0.6824 0.6818
Si ×4 at 0.4025 0.7965 0.7767
O ×4 at 0.9055 0.7555 0.0630
O ×4 at 0.3898 0.7685 0.4012
O ×4 at 0.2257 0.7539 0.1798
O ×4 at 0.4518 0.3753 0.2677
O ×4 at 0.0160 0.3539 0.7135
Volume 115.6 Å³ per formula unit, formation energy -2.869 eV/atom

### MgY2V2O8
Space group C2 (No. 5), 26 atoms in the conventional cell
Cell: a = 6.487 Å, b = 14.251 Å, c = 4.996 Å, β = 129.33 °
Y ×2 at 0.0000 0.3452 0.5000
Y ×2 at 0.0000 0.6731 0.0000
Mg ×2 at 0.5000 0.5169 0.5000
V ×2 at 0.5000 0.3229 0.5000
V ×2 at 0.5000 0.6804 0.0000
O ×4 at 0.7093 0.4157 0.5170
O ×4 at 0.7330 0.7222 0.4611
O ×4 at 0.3335 0.5964 0.0861
O ×4 at 0.2725 0.2875 0.0346
Volume 178.6 Å³ per formula unit, formation energy -3.081 eV/atom

### Pb10Cr3Si3Cl2O24
Space group P1 (No. 1), 42 atoms in the conventional cell
Cell: a = 7.447 Å, b = 10.021 Å, c = 10.139 Å, α = 60.43 °, β = 89.37 °, γ = 89.87 °
Cr ×1 at 0.9972 0.3742 0.0278
Cr ×1 at 0.4974 0.9776 0.3945
Cr ×1 at 0.4948 0.4147 0.6246
Si ×1 at 0.9992 0.0281 0.5839
Si ×1 at 0.9944 0.5968 0.3856
Si ×1 at 0.5003 0.6193 0.9699
Pb ×1 at 0.7295 0.3758 0.3184
Pb ×1 at 0.2307 0.6808 0.6822
Pb ×1 at 0.7532 0.6814 0.6858
Pb ×1 at 0.2211 0.3183 0.3663
Pb ×1 at 0.5505 0.9996 0.7564
Pb ×1 at 0.5130 0.7310 0.2436
Pb ×1 at 0.5072 0.2507 0.9968
Pb ×1 at 0.0034 0.9670 0.2740
Pb ×1 at 0.0085 0.2248 0.7374
Pb ×1 at 0.0477 0.7458 0.0138
Cl ×1 at 0.2620 0.9905 0.9933
Cl ×1 at 0.7454 0.9765 0.0148
O ×1 at 0.0014 0.1010 0.4004
O ×1 at 0.0323 0.4112 0.4913
O ×1 at 0.9815 0.4642 0.1296
O ×1 at 0.4905 0.9029 0.5827
O ×1 at 0.5009 0.6037 0.5333
O ×1 at 0.5434 0.4963 0.9127
O ×1 at 0.1705 0.1101 0.6181
O ×1 at 0.1489 0.6557 0.2523
O ×1 at 0.1841 0.2770 0.0737
O ×1 at 0.6783 0.9107 0.3527
O ×1 at 0.6741 0.3490 0.7320
O ×1 at 0.6499 0.7545 0.8741
O ×1 at 0.3231 0.9091 0.3494
O ×1 at 0.3207 0.3613 0.7417
O ×1 at 0.2988 0.6878 0.9146
O ×1 at 0.8271 0.0871 0.6432
O ×1 at 0.7962 0.6040 0.3109
O ×1 at 0.8298 0.2529 0.0797
O ×1 at 0.0053 0.8412 0.6692
O ×1 at 0.9978 0.6952 0.4741
O ×1 at 0.9912 0.5039 0.8421
O ×1 at 0.4951 0.1672 0.3010
O ×1 at 0.4833 0.3517 0.4994
O ×1 at 0.5204 0.5492 0.1525
Volume 658.0 Å³ per formula unit, formation energy -1.797 eV/atom

### TlAgSe2
Space group P-1 (No. 2), 24 atoms in the conventional cell
Cell: a = 8.474 Å, b = 9.106 Å, c = 9.218 Å, α = 66.51 °, β = 84.08 °, γ = 73.91 °
Tl ×2 at 0.2238 0.0518 0.9603
Tl ×2 at 0.3565 0.4789 0.2460
Tl ×2 at 0.7827 0.3435 0.3844
Ag ×2 at 0.0426 0.3285 0.0735
Ag ×2 at 0.4484 0.9988 0.3486
Ag ×2 at 0.8001 0.8400 0.4236
Se ×2 at 0.4783 0.2893 0.9019
Se ×2 at 0.4298 0.7554 0.8423
Se ×2 at 0.5878 0.6808 0.4443
Se ×2 at 0.9600 0.4452 0.7841
Se ×2 at 0.8710 0.9191 0.6716
Se ×2 at 0.9209 0.1482 0.7159
Volume 104.5 Å³ per formula unit, formation energy -0.149 eV/atom

### PrNdSb
Space group I4/mmm (No. 139), 12 atoms in the conventional cell
Cell: a = 4.494 Å, c = 17.572 Å
Pr ×4 at 0.0000 0.0000 0.6792
Nd ×4 at 0.5000 0.0000 0.0000
Sb ×4 at 0.0000 0.0000 0.8631
Volume 88.7 Å³ per formula unit, formation energy -1.050 eV/atom
Same arrangement of atoms: HoZrSb, TbScGe, ErZrSb, DyZrSb